Relaxed crystal structures (calculated, ±0.03 eV/atom)

### LiPO3
Space group P2/c (No. 13), 100 atoms in the conventional cell
Cell: a = 13.042 Å, b = 5.366 Å, c = 19.288 Å, β = 123.04 °
Li ×4 at 0.8816 0.5102 0.9421; neighbours 4 O at 1.89–1.97 Å
Li ×2 at 0.5000 0.0081 0.2500; neighbours 4 O at 1.91–1.93 Å
Li ×4 at 0.8542 0.4773 0.1746; neighbours 4 O at 1.95–2.00 Å
Li ×2 at 0.0000 0.0414 0.7500; neighbours 4 O at 1.92–1.95 Å
Li ×4 at 0.6179 0.5309 0.0583; neighbours 4 O at 1.91–1.93 Å
Li ×4 at 0.6453 0.4947 0.3262; neighbours 4 O at 1.94–2.00 Å
P ×4 at 0.6352 0.8265 0.6817; neighbours 4 O at 1.48–1.60 Å
P ×4 at 0.8257 0.8095 0.2933; neighbours 4 O at 1.48–1.60 Å
P ×4 at 0.0222 0.1535 0.3977; neighbours 4 O at 1.48–1.60 Å
P ×4 at 0.2281 0.1900 0.9905; neighbours 4 O at 1.48–1.60 Å
P ×4 at 0.5657 0.1602 0.9178; neighbours 4 O at 1.48–1.60 Å
O ×4 at 0.2975 0.6534 0.8393; neighbours 1 P at 1.48 Å, 2 Li at 1.93–1.97 Å
O ×4 at 0.7639 0.6798 0.0742; neighbours 1 P at 1.48 Å, 2 Li at 1.93–1.96 Å
O ×4 at 0.6975 0.0649 0.9885; neighbours 2 P at 1.59 Å
O ×4 at 0.7399 0.3263 0.4334; neighbours 1 P at 1.48 Å, 2 Li at 1.96 Å
O ×4 at 0.4684 0.3584 0.5452; neighbours 1 P at 1.48 Å, 2 Li at 1.91 Å
O ×4 at 0.4022 0.2529 0.2614; neighbours 1 P at 1.48 Å, 2 Li at 1.93–1.94 Å
O ×4 at 0.9071 0.0855 0.5475; neighbours 2 P at 1.60 Å
O ×4 at 0.2105 0.3579 0.6629; neighbours 1 P at 1.48 Å, 2 Li at 1.89–1.94 Å
O ×4 at 0.1158 0.9442 0.6518; neighbours 2 P at 1.60 Å
O ×4 at 0.4377 0.2163 0.6590; neighbours 1 P at 1.49 Å, 2 Li at 1.91–2.00 Å
O ×4 at 0.9719 0.6450 0.5480; neighbours 1 P at 1.48 Å, 2 Li at 1.91–1.95 Å
O ×4 at 0.0920 0.7172 0.2322; neighbours 1 P at 1.49 Å, 2 Li at 1.92–2.00 Å
O ×4 at 0.0599 0.2017 0.3388; neighbours 1 P at 1.49 Å, 2 Li at 1.95 Å
O ×4 at 0.4836 0.0810 0.4032; neighbours 2 P at 1.60 Å
O ×4 at 0.7057 0.9140 0.2130; neighbours 2 P at 1.59 Å
Volume 56.6 Å³ per formula unit, formation energy -2.585 eV/atom

---

### Li4P2O7
Space group P-1 (No. 2), 26 atoms in the conventional cell
Cell: a = 5.151 Å, b = 7.057 Å, c = 8.491 Å, α = 76.86 °, β = 89.96 °, γ = 68.89 °
Li ×2 at 0.7460 0.1448 0.9880; neighbours 4 O at 1.86–1.96 Å
Li ×2 at 0.3954 0.5851 0.7559; neighbours 4 O at 1.90–1.99 Å
Li ×2 at 0.0261 0.3256 0.7905; neighbours 4 O at 1.91–1.99 Å
Li ×2 at 0.0515 0.2464 0.4490; neighbours 4 O at 1.86–2.07 Å
P ×2 at 0.5713 0.2136 0.6303; neighbours 4 O at 1.50–1.63 Å
P ×2 at 0.7835 0.7770 0.8466; neighbours 4 O at 1.50–1.62 Å
O ×2 at 0.5163 0.7398 0.8758; neighbours 1 P at 1.50 Å, 2 Li at 1.86–1.90 Å
O ×2 at 0.0081 0.6004 0.7942; neighbours 1 P at 1.52 Å, 3 Li at 1.92–2.07 Å
O ×2 at 0.8815 0.8492 0.9828; neighbours 1 P at 1.52 Å, 3 Li at 1.95–1.99 Å
O ×2 at 0.7379 0.7435 0.3776; neighbours 1 P at 1.51 Å, 2 Li at 1.86–1.91 Å
O ×2 at 0.3193 0.7275 0.5298; neighbours 1 P at 1.50 Å, 2 Li at 1.86–1.92 Å
O ×2 at 0.3395 0.7034 0.2366; neighbours 1 P at 1.53 Å, 3 Li at 1.93–1.99 Å
O ×2 at 0.7325 0.9607 0.6823; neighbours 2 P at 1.62 Å, 1 Li at 2.05 Å
Volume 139.6 Å³ per formula unit, formation energy -2.666 eV/atom

---

### Li4P2O7
Space group C2/c (No. 15), 52 atoms in the conventional cell
Cell: a = 12.929 Å, b = 5.082 Å, c = 8.924 Å, β = 104.27 °
Li ×8 at 0.7346 0.6103 0.8516; neighbours 4 O at 1.96–2.01 Å
Li ×8 at 0.5815 0.6558 0.0428; neighbours 4 O at 1.85–2.00 Å
P ×8 at 0.8948 0.3693 0.1400; neighbours 4 O at 1.50–1.61 Å
O ×8 at 0.5685 0.3141 0.9681; neighbours 1 P at 1.50 Å, 2 Li at 1.85–1.92 Å
O ×8 at 0.6640 0.8918 0.9397; neighbours 1 P at 1.51 Å, 3 Li at 1.96–2.00 Å
O ×8 at 0.6663 0.2734 0.7580; neighbours 1 P at 1.53 Å, 3 Li at 1.98–2.01 Å
O ×4 at 0.0000 0.5024 0.7500; neighbours 2 P at 1.61 Å
Volume 142.1 Å³ per formula unit, formation energy -2.663 eV/atom

---

### LiPO3
Space group P2_1/c (No. 14), 60 atoms in the conventional cell
Cell: a = 5.317 Å, b = 16.891 Å, c = 8.741 Å, β = 117.17 °
Li ×4 at 0.5976 0.8096 0.2810; neighbours 4 O at 1.90–2.00 Å
Li ×4 at 0.4303 0.9796 0.1303; neighbours 4 O at 1.96–2.00 Å
Li ×4 at 0.3147 0.1568 0.0555; neighbours 5 O at 1.94–2.48 Å
P ×4 at 0.8799 0.0989 0.6875; neighbours 4 O at 1.48–1.60 Å
P ×4 at 0.9987 0.4365 0.7209; neighbours 4 O at 1.48–1.60 Å
P ×4 at 0.8790 0.3088 0.9032; neighbours 4 O at 1.48–1.60 Å
O ×4 at 0.1935 0.4332 0.6424; neighbours 1 P at 1.48 Å, 2 Li at 1.94–1.97 Å
O ×4 at 0.8349 0.8678 0.1996; neighbours 1 P at 1.49 Å, 2 Li at 1.97–2.04 Å
O ×4 at 0.3454 0.6033 0.7571; neighbours 1 P at 1.48 Å, 2 Li at 1.94–1.96 Å
O ×4 at 0.9142 0.4915 0.1460; neighbours 2 P at 1.60 Å
O ×4 at 0.0694 0.1345 0.3522; neighbours 2 P at 1.58–1.60 Å
O ×4 at 0.0806 0.2473 0.5296; neighbours 1 P at 1.48 Å, 2 Li at 1.99 Å
O ×4 at 0.6893 0.0585 0.1049; neighbours 1 P at 1.49 Å, 3 Li at 1.96–2.48 Å
O ×4 at 0.3697 0.7811 0.7533; neighbours 1 P at 1.48 Å, 2 Li at 1.90–2.04 Å
O ×4 at 0.7573 0.3672 0.9977; neighbours 2 P at 1.59 Å
Volume 58.2 Å³ per formula unit, formation energy -2.581 eV/atom

---

### Li3PO4
Space group Pnma (No. 62), 32 atoms in the conventional cell
Cell: a = 10.402 Å, b = 6.064 Å, c = 4.888 Å
Li ×8 at 0.8360 0.9982 0.1968; neighbours 4 O at 1.91–1.98 Å
Li ×4 at 0.5760 0.7500 0.2978; neighbours 4 O at 1.92–2.01 Å
P ×4 at 0.5883 0.2500 0.1912; neighbours 4 O at 1.54 Å
O ×4 at 0.4109 0.7500 0.1240; neighbours 1 P at 1.54 Å, 3 Li at 1.91 Å
O ×8 at 0.6587 0.4573 0.2946; neighbours 1 P at 1.54 Å, 3 Li at 1.93–1.98 Å
O ×4 at 0.4491 0.2500 0.2954; neighbours 1 P at 1.54 Å, 3 Li at 1.93–2.01 Å
Volume 77.1 Å³ per formula unit, formation energy -2.708 eV/atom

---

### Li3PO4
Space group Pmn2_1 (No. 31), 16 atoms in the conventional cell
Cell: a = 6.057 Å, b = 5.195 Å, c = 4.812 Å
Li ×2 at 0.0000 0.3418 0.5100; neighbours 4 O at 1.94–2.00 Å
Li ×4 at 0.2529 0.8273 0.5091; neighbours 4 O at 1.90–1.95 Å
P ×2 at 0.5000 0.3252 0.5011; neighbours 4 O at 1.54 Å
O ×4 at 0.7916 0.8137 0.1074; neighbours 1 P at 1.54 Å, 3 Li at 1.94–2.00 Å
O ×2 at 0.5000 0.6062 0.6031; neighbours 1 P at 1.54 Å, 3 Li at 1.94–1.98 Å
O ×2 at 0.5000 0.3199 0.1816; neighbours 1 P at 1.54 Å, 3 Li at 1.90–1.94 Å
Volume 75.7 Å³ per formula unit, formation energy -2.710 eV/atom

---

### LiPb2P5O15
Space group Pc (No. 7), 46 atoms in the conventional cell
Cell: a = 5.466 Å, b = 9.620 Å, c = 13.359 Å, β = 113.50 °
Li ×2 at 0.0831 0.9759 0.5234; neighbours 4 O at 1.96–2.02 Å
P ×2 at 0.5431 0.5419 0.6519; neighbours 4 O at 1.49–1.60 Å
P ×2 at 0.4519 0.4558 0.3496; neighbours 4 O at 1.49–1.60 Å
P ×2 at 0.0272 0.0003 0.7463; neighbours 4 O at 1.48–1.60 Å
P ×2 at 0.6584 0.8126 0.5827; neighbours 4 O at 1.48–1.61 Å
P ×2 at 0.3232 0.1919 0.4210; neighbours 4 O at 1.48–1.60 Å
Pb ×2 at 0.9959 0.3229 0.9047; neighbours 7 O at 2.44–2.76 Å
Pb ×2 at 0.9934 0.6941 0.0914; neighbours 7 O at 2.34–3.01 Å
O ×2 at 0.4775 0.6144 0.7460; neighbours 2 P at 1.60 Å
O ×2 at 0.8167 0.8354 0.5161; neighbours 1 P at 1.48 Å, 1 Li at 1.96 Å, 1 Pb at 2.58 Å
O ×2 at 0.1198 0.1617 0.4661; neighbours 1 P at 1.49 Å, 1 Li at 1.99 Å, 1 Pb at 2.48 Å
O ×2 at 0.1035 0.0602 0.6603; neighbours 1 P at 1.49 Å, 1 Li at 1.96 Å, 1 Pb at 2.52 Å
O ×2 at 0.9655 0.9056 0.3206; neighbours 1 P at 1.48 Å, 1 Pb at 2.44 Å
O ×2 at 0.3642 0.8335 0.5333; neighbours 1 P at 1.49 Å, 1 Li at 2.02 Å, 1 Pb at 2.55 Å
O ×2 at 0.6088 0.1762 0.4936; neighbours 1 P at 1.48 Å, 1 Pb at 2.34 Å
O ×2 at 0.7226 0.6569 0.6291; neighbours 2 P at 1.59–1.61 Å
O ×2 at 0.2633 0.3462 0.3723; neighbours 2 P at 1.59 Å
O ×2 at 0.2870 0.5231 0.5550; neighbours 1 P at 1.49 Å, 2 Pb at 2.49–2.79 Å
O ×2 at 0.7222 0.4591 0.4407; neighbours 1 P at 1.49 Å, 2 Pb at 2.46–2.73 Å
O ×2 at 0.7102 0.4160 0.6948; neighbours 1 P at 1.49 Å, 2 Pb at 2.67–2.76 Å
O ×2 at 0.3077 0.5906 0.3195; neighbours 1 P at 1.49 Å, 2 Pb at 2.54–3.01 Å
O ×2 at 0.2638 0.8965 0.8138; neighbours 2 P at 1.58 Å
O ×2 at 0.7757 0.1004 0.1927; neighbours 2 P at 1.59 Å
Volume 322.1 Å³ per formula unit, formation energy -2.317 eV/atom

---

### LiPbP3O9
Space group P-1 (No. 2), 28 atoms in the conventional cell
Cell: a = 6.758 Å, b = 7.209 Å, c = 7.352 Å, α = 83.74 °, β = 79.26 °, γ = 82.12 °
Li ×2 at 0.4556 0.8297 0.8326; neighbours 5 O at 1.97–2.44 Å
P ×2 at 0.4142 0.3882 0.7814; neighbours 4 O at 1.48–1.61 Å
P ×2 at 0.8483 0.2820 0.7701; neighbours 4 O at 1.49–1.60 Å
P ×2 at 0.2343 0.1580 0.5583; neighbours 4 O at 1.48–1.62 Å
Pb ×2 at 0.9728 0.7703 0.8480; neighbours 8 O at 2.48–2.73 Å
O ×2 at 0.3571 0.5920 0.7975; neighbours 1 P at 1.48 Å, 1 Li at 1.98 Å, 1 Pb at 2.71 Å
O ×2 at 0.6794 0.6660 0.3864; neighbours 2 P at 1.59 Å
O ×2 at 0.0073 0.7742 0.4192; neighbours 2 P at 1.60–1.62 Å
O ×2 at 0.3736 0.2533 0.9492; neighbours 1 P at 1.49 Å, 1 Li at 2.13 Å, 1 Pb at 2.55 Å
O ×2 at 0.1785 0.8853 0.0926; neighbours 1 P at 1.49 Å, 1 Li at 2.44 Å, 2 Pb at 2.60–2.73 Å
O ×2 at 0.7026 0.8525 0.6452; neighbours 1 P at 1.48 Å, 1 Li at 1.97 Å, 1 Pb at 2.54 Å
O ×2 at 0.3502 0.6460 0.3106; neighbours 2 P at 1.57–1.61 Å
O ×2 at 0.7343 0.0085 0.3096; neighbours 1 P at 1.48 Å, 1 Li at 1.98 Å, 1 Pb at 2.72 Å
O ×2 at 0.9337 0.4347 0.8405; neighbours 1 P at 1.49 Å, 2 Pb at 2.48–2.72 Å
Volume 173.7 Å³ per formula unit, formation energy -2.366 eV/atom